## Crystal structures (calculated, ±0.05 eV per atom)

### Hf6FeSb2
Space group P-62m (No. 189), 9 atoms in the conventional cell
Cell: a = 7.670 Å, c = 3.566 Å
Hf ×3 at 0.2422 0.0000 0.0000; neighbours 2 Fe at 2.58 Å, 2 Sb at 2.97 Å, 10 Hf at 3.20–3.57 Å
Hf ×3 at 0.6031 0.0000 0.5000; neighbours 4 Sb at 2.95 Å, 1 Fe at 3.04 Å, 12 Hf at 3.20–4.07 Å
Fe ×1 at 0.0000 0.0000 0.5000; neighbours 9 Hf at 2.58–3.04 Å
Sb ×2 at 0.3333 0.6667 0.0000; neighbours 9 Hf at 2.95–2.97 Å
Volume 181.7 Å³ per formula unit, formation energy -4.83 eV per formula unit
Same arrangement of atoms: Zr6CuBi2, Zr6FeSb2, Ti6BSi2, Tb6CoTe2

### Hf20Fe3Sb9
Space group C222 (No. 21), 64 atoms in the conventional cell
Cell: a = 5.526 Å, b = 15.353 Å, c = 15.347 Å
Hf ×8 at 0.7500 0.4345 0.3638; neighbours 2 Fe at 2.70 Å, 4 Sb at 2.90–3.30 Å, 9 Hf at 3.17–3.63 Å
Hf ×8 at 0.2402 0.4293 0.8526; neighbours 1 Fe at 2.84 Å, 5 Sb at 2.88–3.22 Å, 9 Hf at 3.12–3.60 Å
Hf ×8 at 0.2592 0.1459 0.0712; neighbours 1 Fe at 2.83 Å, 5 Sb at 2.88–3.24 Å, 9 Hf at 3.12–3.60 Å
Hf ×8 at 0.7498 0.1377 0.5651; neighbours 2 Fe at 2.72 Å, 4 Sb at 2.89–3.27 Å, 9 Hf at 3.17–3.62 Å
Hf ×8 at 0.9999 0.2515 0.2491; neighbours 10 Hf at 2.76–3.63 Å, 4 Sb at 2.87–2.88 Å
Fe ×2 at 0.5000 0.0000 0.5000; neighbours 8 Hf at 2.70–2.72 Å, 2 Fe at 2.76 Å
Fe ×2 at 0.0000 0.5000 0.0000; neighbours 2 Sb at 2.76 Å, 8 Hf at 2.83 Å
Fe ×2 at 0.0000 0.0000 0.5000; neighbours 8 Hf at 2.70–2.72 Å, 2 Fe at 2.76 Å
Sb ×8 at 0.2539 0.4142 0.2509; neighbours 10 Hf at 2.87–3.30 Å
Sb ×4 at 0.7500 0.2500 0.0852; neighbours 10 Hf at 2.87–3.24 Å
Sb ×4 at 0.2500 0.2500 0.5863; neighbours 10 Hf at 2.88–3.27 Å
Sb ×2 at 0.5000 0.5000 0.0000; neighbours 2 Fe at 2.76 Å, 8 Hf at 2.88–2.89 Å
Volume 651.0 Å³ per formula unit, formation energy -18.46 eV per formula unit

### HfFeSb
Space group Pnma (No. 62), 12 atoms in the conventional cell
Cell: a = 6.759 Å, b = 4.179 Å, c = 7.405 Å
Hf ×4 at 0.0076 0.7500 0.2928; neighbours 6 Fe at 2.81–3.34 Å, 6 Sb at 2.89–3.37 Å, 6 Hf at 3.44–4.18 Å
Fe ×4 at 0.1395 0.7500 0.9325; neighbours 4 Sb at 2.53–2.57 Å, 6 Hf at 2.81–3.34 Å, 2 Fe at 2.99 Å
Sb ×4 at 0.2659 0.7500 0.6056; neighbours 4 Fe at 2.53–2.57 Å, 6 Hf at 2.89–3.37 Å
Volume 52.3 Å³ per formula unit, formation energy -1.36 eV per formula unit

### Hf2Fe3Si
Space group P6_3/mmc (No. 194), 12 atoms in the conventional cell
Cell: a = 4.950 Å, c = 7.997 Å
Hf ×4 at 0.3333 0.6667 0.4361; neighbours 9 Fe at 2.88 Å, 3 Si at 2.90 Å, 4 Hf at 2.98–3.03 Å
Fe ×6 at 0.8302 0.1698 0.2500; neighbours 4 Fe at 2.43–2.52 Å, 2 Si at 2.47 Å, 6 Hf at 2.88 Å
Si ×2 at 0.0000 0.0000 0.5000; neighbours 6 Fe at 2.47 Å, 6 Hf at 2.90 Å
Volume 84.8 Å³ per formula unit, formation energy -3.30 eV per formula unit
Same arrangement of atoms: Hf2Mo3Si, Mn2Co3Ge, Zr2Cr3Si, Sc2Fe3Si

### Hf3Fe2Si3
Space group Cmcm (No. 63), 32 atoms in the conventional cell
Cell: a = 3.833 Å, b = 9.903 Å, c = 12.798 Å
Hf ×8 at 0.0000 0.0764 0.8853; neighbours 7 Si at 2.72–3.23 Å, 4 Fe at 2.81–2.97 Å, 7 Hf at 3.30–3.83 Å
Hf ×4 at 0.0000 0.3629 0.7500; neighbours 5 Si at 2.67–2.98 Å, 4 Fe at 3.00 Å, 8 Hf at 3.32–3.83 Å
Fe ×8 at 0.0000 0.2203 0.4183; neighbours 4 Si at 2.26–2.44 Å, 6 Hf at 2.81–3.00 Å, 2 Fe at 2.90 Å
Si ×8 at 0.0000 0.3890 0.9575; neighbours 3 Fe at 2.26–2.31 Å, 1 Si at 2.45 Å, 6 Hf at 2.67–3.23 Å
Si ×4 at 0.5000 0.1633 0.7500; neighbours 2 Fe at 2.44 Å, 7 Hf at 2.72–2.98 Å
Volume 121.4 Å³ per formula unit, formation energy -6.25 eV per formula unit

### Hf6Fe16Si7
Space group Fm-3m (No. 225), 116 atoms in the conventional cell
Cell: a = 11.399 Å
Hf ×24 at 0.7032 0.0000 0.5000; neighbours 8 Fe at 2.80–2.84 Å, 5 Si at 2.90–3.38 Å, 4 Hf at 3.28 Å
Fe ×32 at 0.8793 0.3793 0.8793; neighbours 4 Si at 2.38–2.50 Å, 6 Fe at 2.49–2.75 Å, 3 Hf at 2.80 Å
Fe ×32 at 0.8247 0.6753 0.6753; neighbours 3 Si at 2.33 Å, 6 Fe at 2.41–2.49 Å, 3 Hf at 2.84 Å
Si ×24 at 0.7500 0.7500 0.5000; neighbours 8 Fe at 2.33–2.50 Å, 4 Hf at 2.90 Å
Si ×4 at 0.5000 0.0000 0.0000; neighbours 8 Fe at 2.38 Å, 6 Hf at 3.38 Å
Volume 370.3 Å³ per formula unit, formation energy -13.87 eV per formula unit
Same arrangement of atoms: Nb6Co16Ge7, Ti6Co16Ge7, Hf6Os7Al16, Nb6Ni16Si7

### HfTaFe4
Space group P-3m1 (No. 164), 12 atoms in the conventional cell
Cell: a = 4.892 Å, c = 7.977 Å
Hf ×2 at 0.6667 0.3333 0.4341; neighbours 12 Fe at 2.87–2.91 Å, 1 Ta at 3.01 Å, 3 Hf at 3.01 Å
Ta ×2 at 0.3333 0.6667 0.9431; neighbours 12 Fe at 2.79–2.87 Å, 3 Ta at 2.97 Å, 1 Hf at 3.01 Å
Fe ×1 at 0.0000 0.0000 0.5000; neighbours 6 Fe at 2.48 Å, 6 Hf at 2.87 Å
Fe ×1 at 0.0000 0.0000 0.0000; neighbours 6 Fe at 2.42 Å, 6 Ta at 2.86 Å
Fe ×6 at 0.6633 0.8317 0.2453; neighbours 6 Fe at 2.42–2.48 Å, 3 Ta at 2.79–2.87 Å, 3 Hf at 2.87–2.91 Å
Volume 82.7 Å³ per formula unit, formation energy -1.37 eV per formula unit
Same arrangement of atoms: DyErMn4, Be4TaMo, ZrTiCr4, TaMoCo4

### Hf3TaFe8
Space group P3m1 (No. 156), 12 atoms in the conventional cell
Cell: a = 4.931 Å, c = 8.021 Å
Hf ×1 at 0.0000 0.0000 0.4407; neighbours 12 Fe at 2.84–2.89 Å, 3 Ta at 3.01 Å, 1 Hf at 3.04 Å
Hf ×1 at 0.0000 0.0000 0.0622; neighbours 12 Fe at 2.89 Å, 4 Hf at 3.02 Å
Hf ×1 at 0.3333 0.6667 0.9350; neighbours 12 Fe at 2.89–2.91 Å, 1 Ta at 3.00 Å, 3 Hf at 3.02 Å
Ta ×1 at 0.3333 0.6667 0.5610; neighbours 12 Fe at 2.85–2.89 Å, 4 Hf at 3.00 Å
Fe ×1 at 0.6667 0.3333 0.5007; neighbours 6 Fe at 2.44 Å, 3 Hf at 2.89 Å, 3 Ta at 2.89 Å
Fe ×1 at 0.6667 0.3333 0.0001; neighbours 6 Fe at 2.48 Å, 6 Hf at 2.89 Å
Fe ×3 at 0.8346 0.6693 0.7474; neighbours 6 Fe at 2.44–2.48 Å, 4 Hf at 2.84–2.89 Å, 2 Ta at 2.88 Å
Fe ×3 at 0.4982 0.9964 0.2527; neighbours 6 Fe at 2.44–2.49 Å, 1 Ta at 2.85 Å, 5 Hf at 2.89–2.91 Å
Volume 168.9 Å³ per formula unit, formation energy -3.17 eV per formula unit
Same arrangement of atoms: Nb3Fe8Al, NdZr3Mn8, Mg3ScZn8, PrEr3Mn8